Polymorphs of ZrW2 (calculated, ±1.9 kJ/mol)

A) Fd-3m, 55.0 Å³ per formula unit, relative energy 0.0 kJ/mol
   Zr: 12 W at 3.15 Å, 4 Zr at 3.29 Å
   W: 6 W at 2.69 Å, 6 Zr at 3.15 Å

B) Fmmm, 52.3 Å³ per formula unit, relative energy 78.4 kJ/mol
   Zr: 6 Zr at 2.84–3.21 Å, 8 W at 2.91–3.37 Å
   W: 10 W at 2.65–3.21 Å, 4 Zr at 2.91–3.37 Å

---

Polymorphs of ZrW2O8 (±1.7 kcal/mol)

1) P2_12_12_1, 182.0 Å³ per formula unit, energy above the lowest 0.0 kcal/mol; a = 8.900 Å, b = 9.080 Å, c = 27.023 Å
   Zr: 6 O at 1.96–2.17 Å
   W: 4 to 6 O at 1.74–2.36 Å
   O: 1 to 2 W at 1.74–2.36 Å, 0 to 1 Zr at 1.96–2.17 Å
2) P2_13, 193.3 Å³ per formula unit, energy above the lowest 2.0 kcal/mol; a = 9.178 Å
   Zr: 6 O at 2.05–2.10 Å
   W: 4 to 5 O at 1.71–2.38 Å
   O: 1 to 2 W at 1.71–2.38 Å, 0 to 1 Zr at 2.05–2.10 Å

---

Crystal structure (±0.03 eV per atom)

### ZrW2O8
Space group P2_12_12_1 (No. 19), 132 atoms in the conventional cell
Cell: a = 8.900 Å, b = 9.080 Å, c = 27.023 Å
Zr ×4 at 0.2347 0.7777 0.0754; neighbours 6 O at 1.96–2.17 Å
Zr ×4 at 0.7340 0.7580 0.2461; neighbours 6 O at 2.04–2.15 Å
Zr ×4 at 0.6876 0.7101 0.5788; neighbours 6 O at 2.01–2.13 Å
W ×4 at 0.7136 0.1240 0.8791; neighbours 5 O at 1.76–2.30 Å
W ×4 at 0.0827 0.9034 0.8741; neighbours 5 O at 1.75–2.30 Å
W ×4 at 0.4612 0.0977 0.0492; neighbours 6 O at 1.75–2.30 Å
W ×4 at 0.1472 0.8566 0.2153; neighbours 4 O at 1.74–1.80 Å
W ×4 at 0.8200 0.8738 0.0545; neighbours 5 O at 1.75–2.19 Å
W ×4 at 0.6112 0.1242 0.1838; neighbours 5 O at 1.75–2.36 Å
O ×4 at 0.2182 0.2880 0.5046; neighbours 1 W at 1.81 Å, 1 Zr at 2.05 Å
O ×4 at 0.7975 0.5169 0.9322; neighbours 1 W at 1.86 Å, 1 Zr at 1.96 Å
O ×4 at 0.4528 0.4563 0.1386; neighbours 2 W at 1.75–2.30 Å
O ×4 at 0.7552 0.7630 0.7491; neighbours 2 W at 1.74–2.36 Å
O ×4 at 0.3189 0.2594 0.0821; neighbours 2 W at 1.76–2.13 Å
O ×4 at 0.0935 0.5424 0.9609; neighbours 2 W at 1.75–2.19 Å
O ×4 at 0.2381 0.7093 0.8938; neighbours 2 W at 1.75–2.30 Å
O ×4 at 0.5995 0.6423 0.5121; neighbours 1 W at 1.79 Å, 1 Zr at 2.06 Å
O ×4 at 0.6962 0.6708 0.8474; neighbours 1 W at 1.77 Å, 1 Zr at 2.17 Å
O ×4 at 0.5121 0.0629 0.1319; neighbours 2 W at 1.75–2.30 Å
O ×4 at 0.1414 0.8499 0.8129; neighbours 1 W at 1.80 Å, 1 Zr at 2.04 Å
O ×4 at 0.8280 0.0442 0.7135; neighbours 1 W at 1.81 Å, 1 Zr at 2.07 Å
O ×4 at 0.4726 0.6873 0.6090; neighbours 1 W at 1.78 Å, 1 Zr at 2.09 Å
O ×4 at 0.3181 0.9551 0.7325; neighbours 1 W at 1.80 Å, 1 Zr at 2.15 Å
O ×4 at 0.4657 0.2168 0.2179; neighbours 1 W at 1.80 Å, 1 Zr at 2.06 Å
O ×4 at 0.9532 0.8079 0.2228; neighbours 1 W at 1.79 Å, 1 Zr at 2.10 Å
O ×4 at 0.6954 0.9403 0.9009; neighbours 1 W at 1.78 Å, 1 Zr at 2.11 Å
O ×4 at 0.7289 0.5010 0.0924; neighbours 1 W at 1.81 Å, 1 Zr at 2.09 Å
O ×4 at 0.7873 0.8524 0.3127; neighbours 1 W at 1.81 Å, 1 Zr at 2.05 Å
O ×4 at 0.3533 0.4311 0.9376; neighbours 1 W at 1.81 Å, 1 Zr at 2.09 Å
O ×4 at 0.0423 0.2835 0.5936; neighbours 1 W at 1.79 Å, 1 Zr at 2.12 Å
O ×4 at 0.7487 0.7691 0.6522; neighbours 1 W at 1.79 Å, 1 Zr at 2.13 Å
O ×4 at 0.4881 0.1883 0.5610; neighbours 1 W at 1.81 Å, 1 Zr at 2.04 Å
O ×4 at 0.6004 0.2448 0.0587; neighbours 1 W at 1.84 Å, 1 Zr at 2.01 Å
Volume 182.0 Å³ per formula unit, formation energy -28.29 eV per formula unit

---

Polymorphs of Mg6ZrW (±1.2 kcal/mol)

a) Amm2, 164.2 Å³ per formula unit, relative energy 10.9 kcal/mol
   Mg: 8 Mg at 2.92–3.17 Å, 2 W at 3.13–3.19 Å, 2 Zr at 3.15 Å
   Mg: 8 Mg at 2.83–3.42 Å, 2 W at 3.04 Å, 2 Zr at 3.09 Å
   Mg: 10 Mg at 2.92–3.22 Å, 2 Zr at 3.03 Å
   Mg: 10 Mg at 2.90–3.42 Å, 2 W at 2.95 Å
   Zr: 2 W at 2.92 Å, 10 Mg at 3.03–3.16 Å
   W: 2 Zr at 2.92 Å, 10 Mg at 2.95–3.19 Å

b) Amm2, 165.1 Å³ per formula unit, relative energy 0.0 kcal/mol
   Mg: 8 Mg at 2.93–3.26 Å, 2 Zr at 2.96–3.36 Å, 2 W at 3.17 Å
   Mg: 10 Mg at 3.01–3.26 Å, 2 Zr at 3.04 Å
   Mg: 8 Mg at 2.94–3.20 Å, 2 W at 2.97–3.35 Å, 2 Zr at 3.18 Å
   Mg: 10 Mg at 3.01–3.20 Å, 2 W at 3.03 Å
   Zr: 2 W at 2.74 Å, 10 Mg at 2.96–3.36 Å
   W: 2 Zr at 2.74 Å, 10 Mg at 2.97–3.35 Å